## Crystal structure (computed, machine-learned potential, ±1.2 kcal/mol per atom)

### AlH16C6O14
Space group I4_1/acd (No. 142), 592 atoms in the conventional cell
Cell: a = 15.518 Å, c = 22.968 Å
Al ×16
H ×32
H ×32
H ×32
H ×32
H ×32
H ×32
H ×32
H ×32
C ×16
C ×32
C ×32
C ×16
O ×32
O ×32
O ×32
O ×16
O ×32
O ×32
O ×16
O ×32
Volume 345.7 Å³ per formula unit, formation energy -1011 kcal/mol